## Crystal structures (calculated, ±0.04 eV per atom)

### K2MgFe4P6O16F12
Space group P1 (No. 1), 41 atoms in the conventional cell
Cell: a = 7.289 Å, b = 7.784 Å, c = 10.229 Å, α = 105.80 °, β = 100.26 °, γ = 90.54 °
K ×1 at 0.7855 0.2130 0.2697; neighbours 4 F at 2.58–2.83 Å, 3 O at 2.72–3.02 Å
K ×1 at 0.1884 0.7699 0.7226; neighbours 4 F at 2.50–3.05 Å, 4 O at 2.59–3.33 Å
Mg ×1 at 0.0596 0.5552 0.9927; neighbours 5 O at 2.02–2.29 Å
Fe ×1 at 0.6754 0.3397 0.6638; neighbours 2 F at 1.91–1.97 Å, 4 O at 1.94–2.18 Å
Fe ×1 at 0.3271 0.6649 0.3409; neighbours 4 O at 1.91–2.08 Å, 2 F at 1.92–2.02 Å
Fe ×1 at 0.5269 0.4778 0.0019; neighbours 2 F at 1.97 Å, 3 O at 2.10–2.12 Å
Fe ×1 at 0.9980 0.0007 0.5001; neighbours 4 O at 2.05–2.13 Å, 2 F at 2.08 Å
P ×1 at 0.2579 0.3248 0.4608; neighbours 3 O at 1.50–1.51 Å, 1 F at 1.58 Å
P ×1 at 0.7426 0.6724 0.5395; neighbours 3 O at 1.49–1.51 Å, 1 F at 1.58 Å
P ×1 at 0.9027 0.7548 0.1868; neighbours 3 O at 1.48–1.54 Å, 1 F at 1.58 Å
P ×1 at 0.0992 0.2475 0.8210; neighbours 3 O at 1.47–1.54 Å, 1 F at 1.56 Å
P ×1 at 0.3535 0.8969 0.1263; neighbours 2 O at 1.47–1.50 Å, 2 F at 1.53–1.55 Å
P ×1 at 0.6256 0.0942 0.8681; neighbours 2 O at 1.47 Å, 2 F at 1.53–1.55 Å
O ×1 at 0.4563 0.2958 0.5185; neighbours 1 P at 1.51 Å, 1 Fe at 1.94 Å
O ×1 at 0.5436 0.7010 0.4843; neighbours 1 P at 1.50 Å, 1 Fe at 1.91 Å
O ×1 at 0.1249 0.1628 0.4092; neighbours 1 P at 1.50 Å, 1 Fe at 2.06 Å, 1 K at 2.72 Å
O ×1 at 0.8730 0.8356 0.5881; neighbours 1 P at 1.49 Å, 1 Fe at 2.05 Å, 1 K at 2.59 Å
O ×1 at 0.9349 0.3699 0.8143; neighbours 1 P at 1.54 Å, 1 Mg at 2.05 Å, 1 Fe at 2.18 Å
O ×1 at 0.0799 0.6504 0.2000; neighbours 1 P at 1.54 Å, 1 Mg at 2.02 Å, 1 Fe at 2.08 Å
O ×1 at 0.7810 0.6327 0.0587; neighbours 1 P at 1.52 Å, 1 Fe at 2.10 Å, 1 Mg at 2.29 Å
O ×1 at 0.2472 0.3691 0.9332; neighbours 1 P at 1.53 Å, 1 Mg at 2.05 Å, 1 Fe at 2.12 Å
O ×1 at 0.1537 0.1421 0.6920; neighbours 1 P at 1.47 Å, 1 Fe at 2.09 Å, 1 K at 3.01 Å
O ×1 at 0.8297 0.8455 0.3118; neighbours 1 P at 1.48 Å, 1 Fe at 2.13 Å, 1 K at 3.02 Å
O ×1 at 0.6301 0.1251 0.7330; neighbours 1 P at 1.47 Å, 1 Fe at 2.03 Å
O ×1 at 0.3769 0.8799 0.2678; neighbours 1 P at 1.47 Å, 1 Fe at 2.06 Å
O ×1 at 0.6714 0.2419 0.9984; neighbours 1 P at 1.49 Å, 1 Fe at 2.12 Å, 1 K at 2.82 Å
O ×1 at 0.2525 0.7538 0.0042; neighbours 1 P at 1.50 Å, 1 Mg at 2.04 Å, 1 K at 2.87 Å
O ×1 at 0.7630 0.5679 0.6456; neighbours 1 P at 1.51 Å, 1 Fe at 1.95 Å, 1 K at 3.33 Å
O ×1 at 0.2430 0.4347 0.3585; neighbours 1 P at 1.51 Å, 1 Fe at 1.95 Å
F ×1 at 0.8054 0.1960 0.5302; neighbours 2 Fe at 1.91–2.08 Å, 1 K at 2.68 Å
F ×1 at 0.1980 0.8105 0.4746; neighbours 2 Fe at 1.92–2.09 Å, 1 K at 2.65 Å
F ×1 at 0.5465 0.4730 0.8110; neighbours 2 Fe at 1.97 Å
F ×1 at 0.4557 0.5364 0.1864; neighbours 2 Fe at 1.98–2.02 Å
F ×1 at 0.0378 0.1070 0.8911; neighbours 1 P at 1.56 Å, 1 K at 3.05 Å
F ×1 at 0.9626 0.9134 0.1310; neighbours 1 P at 1.58 Å, 1 K at 2.83 Å
F ×1 at 0.5497 0.9278 0.0959; neighbours 1 P at 1.55 Å, 1 K at 2.78 Å
F ×1 at 0.4286 0.0135 0.8630; neighbours 1 P at 1.55 Å, 1 K at 2.51 Å
F ×1 at 0.8129 0.5437 0.4126; neighbours 1 P at 1.58 Å, 1 K at 2.58 Å
F ×1 at 0.1843 0.4482 0.5884; neighbours 1 P at 1.58 Å, 1 K at 2.50 Å
F ×1 at 0.7344 0.9316 0.8823; neighbours 1 P at 1.53 Å
F ×1 at 0.2805 0.0788 0.1218; neighbours 1 P at 1.53 Å
Volume 548.4 Å³ per formula unit, formation energy -104.93 eV per formula unit

### Co7Ru2O12
Space group P1 (No. 1), 42 atoms in the conventional cell
Cell: a = 5.852 Å, b = 5.865 Å, c = 12.734 Å, α = 101.90 °, β = 101.34 °, γ = 92.24 °
Co ×1 at 0.7011 0.9459 0.4101; neighbours 4 O at 1.92–1.97 Å
Co ×1 at 0.8463 0.8438 0.1694; neighbours 6 O at 1.90–1.93 Å
Co ×1 at 0.4904 0.4970 0.4995; neighbours 6 O at 1.90–1.94 Å
Co ×1 at 0.3825 0.6254 0.7541; neighbours 4 O at 1.93–1.97 Å
Co ×1 at 0.8285 0.8408 0.6677; neighbours 6 O at 1.90–1.94 Å
Co ×1 at 0.1617 0.1608 0.8308; neighbours 6 O at 1.91–1.95 Å
Co ×1 at 0.0299 0.3021 0.0819; neighbours 4 O at 1.93–1.95 Å
Co ×1 at 0.6627 0.1609 0.8302; neighbours 6 O at 1.91–1.93 Å
Co ×1 at 0.4993 0.4931 0.9993; neighbours 6 O at 2.04–2.07 Å
Co ×1 at 0.9363 0.7019 0.9082; neighbours 4 O at 1.92–1.97 Å
Co ×1 at 0.1694 0.1681 0.3342; neighbours 6 O at 1.91–1.94 Å
Co ×1 at 0.6359 0.3908 0.2582; neighbours 4 O at 1.92–1.97 Å
Co ×1 at 0.1675 0.6669 0.3334; neighbours 6 O at 2.03–2.07 Å
Co ×1 at 0.2981 0.0301 0.5840; neighbours 4 O at 1.93–1.96 Å
Ru ×1 at 0.9921 0.4873 0.5096; neighbours 6 O at 1.99–2.06 Å, 1 Ru at 2.55 Å
Ru ×1 at 0.8390 0.3386 0.6596; neighbours 6 O at 1.99–2.05 Å, 1 Ru at 2.55 Å
Ru ×1 at 0.3413 0.8481 0.1573; neighbours 6 O at 1.98–2.05 Å, 1 Ru at 2.56 Å
Ru ×1 at 0.4895 0.9944 0.0050; neighbours 6 O at 1.97–2.04 Å, 1 Ru at 2.56 Å
O ×1 at 0.9404 0.9196 0.3254; neighbours 4 Co at 1.91–2.03 Å
O ×1 at 0.7145 0.2670 0.4983; neighbours 2 Co at 1.92–1.97 Å, 2 Ru at 1.99 Å
O ×1 at 0.9469 0.3982 0.3472; neighbours 3 Co at 1.92–2.06 Å, 1 Ru at 1.99 Å
O ×1 at 0.6020 0.5849 0.6569; neighbours 3 Co at 1.93 Å, 1 Ru at 2.04 Å
O ×1 at 0.7455 0.7277 0.5099; neighbours 3 Co at 1.94–1.97 Å, 1 Ru at 2.06 Å
O ×1 at 0.8994 0.9431 0.8229; neighbours 4 Co at 1.90–1.95 Å
O ×1 at 0.4093 0.9489 0.8386; neighbours 3 Co at 1.93–1.96 Å, 1 Ru at 2.04 Å
O ×1 at 0.7203 0.2329 0.9871; neighbours 3 Co at 1.91–2.04 Å, 1 Ru at 1.98 Å
O ×1 at 0.6162 0.0783 0.6734; neighbours 3 Co at 1.90–1.96 Å, 1 Ru at 2.03 Å
O ×1 at 0.2484 0.2265 0.9875; neighbours 3 Co at 1.91–2.06 Å, 1 Ru at 2.01 Å
O ×1 at 0.4211 0.3752 0.8317; neighbours 4 Co at 1.93–2.05 Å
O ×1 at 0.9165 0.3759 0.8248; neighbours 3 Co at 1.93–1.97 Å, 1 Ru at 2.03 Å
O ×1 at 0.5964 0.6178 0.1651; neighbours 3 Co at 1.92–2.04 Å, 1 Ru at 2.05 Å
O ×1 at 0.0779 0.6252 0.1643; neighbours 3 Co at 1.90–2.07 Å, 1 Ru at 2.01 Å
O ×1 at 0.2535 0.7370 0.9938; neighbours 2 Co at 1.94–2.07 Å, 2 Ru at 1.97–2.00 Å
O ×1 at 0.3912 0.9345 0.3195; neighbours 3 Co at 1.93–2.06 Å, 1 Ru at 1.98 Å
O ×1 at 0.7407 0.7715 0.0131; neighbours 3 Co at 1.92–2.07 Å, 1 Ru at 2.01 Å
O ×1 at 0.0899 0.0774 0.1758; neighbours 3 Co at 1.92–1.95 Å, 1 Ru at 2.05 Å
O ×1 at 0.6173 0.0710 0.1679; neighbours 2 Co at 1.93–1.97 Å, 2 Ru at 2.00 Å
O ×1 at 0.2479 0.2604 0.4931; neighbours 3 Co at 1.92–1.95 Å, 1 Ru at 2.05 Å
O ×1 at 0.3978 0.4178 0.3437; neighbours 4 Co at 1.90–2.03 Å
O ×1 at 0.0583 0.6162 0.6724; neighbours 2 Co at 1.92–1.97 Å, 2 Ru at 1.99–2.01 Å
O ×1 at 0.2549 0.7097 0.5026; neighbours 3 Co at 1.90–2.07 Å, 1 Ru at 2.00 Å
O ×1 at 0.0637 0.0830 0.6739; neighbours 3 Co at 1.92–1.95 Å, 1 Ru at 2.05 Å
Volume 208.9 Å³ per formula unit, formation energy -25.75 eV per formula unit

### Nb2UO7
Space group Cmcm (No. 63), 40 atoms in the conventional cell
Cell: a = 3.791 Å, b = 21.095 Å, c = 6.433 Å
U ×4 at 0.0000 0.8564 0.7500; neighbours 9 O at 2.29–3.22 Å
Nb ×4 at 0.5000 0.8375 0.2500; neighbours 6 O at 1.79–2.44 Å
Nb ×4 at 0.0000 0.9766 0.2500; neighbours 7 O at 1.96–2.35 Å
O ×8 at 0.5000 0.8479 0.5510; neighbours 1 Nb at 1.95 Å, 2 U at 2.29 Å
O ×4 at 0.5000 0.7528 0.2500; neighbours 1 Nb at 1.79 Å, 1 U at 2.30 Å
O ×4 at 0.0000 0.5469 0.7500; neighbours 3 Nb at 1.96–2.44 Å
O ×4 at 0.5000 0.6346 0.7500; neighbours 3 Nb at 1.98–2.35 Å, 2 U at 3.22 Å
O ×8 at 0.0000 0.9487 0.9364; neighbours 2 Nb at 1.98–2.10 Å, 1 U at 2.29 Å
Volume 128.6 Å³ per formula unit, formation energy -31.11 eV per formula unit

---

## Crystal structure (±3 kJ/mol per atom)

### CdCNCl3
Space group P2_1 (No. 4), 12 atoms in the conventional cell
Cell: a = 6.085 Å, b = 6.563 Å, c = 7.010 Å, β = 98.92 °
Cd ×2 at 0.0033 0.4974 0.5036; neighbours 4 Cl at 2.52–2.58 Å, 2 N at 2.56–2.65 Å
C ×2 at 0.3934 0.2509 0.8485; neighbours 1 N at 1.16 Å, 1 Cl at 1.61 Å
N ×2 at 0.2266 0.2529 0.7430; neighbours 1 C at 1.16 Å, 2 Cd at 2.56–2.65 Å
Cl ×2 at 0.3123 0.7497 0.4893; neighbours 2 Cd at 2.52 Å
Cl ×2 at 0.6258 0.2489 0.9947; neighbours 1 C at 1.61 Å
Cl ×2 at 0.1118 0.2494 0.2483; neighbours 2 Cd at 2.57 Å
Volume 138.3 Å³ per formula unit, formation energy −263 kJ/mol